# Relaxed crystal structures (computed, ±3 kJ/mol per atom)

Rb2AgCl3
Space group Pnma (No. 62), 24 atoms in the conventional cell
Cell: a = 9.094 Å, b = 4.427 Å, c = 17.591 Å
Rb ×4 at 0.5759 0.7500 0.2138
Rb ×4 at 0.2395 0.7500 0.5423
Ag ×4 at 0.3786 0.2500 0.3689
Cl ×4 at 0.5095 0.7500 0.4037
Cl ×4 at 0.3128 0.2500 0.2256
Cl ×4 at 0.1185 0.2500 0.4261
Volume 177.0 Å³ per formula unit, formation energy -1005 kJ/mol

Rb2AgSbCl6
Space group Fm-3m (No. 225), 40 atoms in the conventional cell
Cell: a = 10.527 Å
Rb ×8 at 0.7500 0.7500 0.2500
Ag ×4 at 0.5000 0.5000 0.0000
Sb ×4 at 0.0000 0.0000 0.5000
Cl ×24 at 0.7480 0.0000 0.0000
Volume 291.7 Å³ per formula unit, formation energy -1392 kJ/mol

Rb2AgTaCl6
Space group Fm-3m (No. 225), 40 atoms in the conventional cell
Cell: a = 10.272 Å
Rb ×8 at 0.2500 0.2500 0.7500
Ta ×4 at 0.0000 0.5000 0.0000
Ag ×4 at 0.5000 0.5000 0.0000
Cl ×24 at 0.7600 0.5000 0.0000
Volume 271.0 Å³ per formula unit, formation energy -1500 kJ/mol

Rb2AgTbCl6
Space group Fm-3m (No. 225), 40 atoms in the conventional cell
Cell: a = 10.587 Å
Rb ×8 at 0.2500 0.2500 0.7500
Tb ×4 at 0.0000 0.5000 0.5000
Ag ×4 at 0.5000 0.5000 0.5000
Cl ×24 at 0.2471 0.5000 0.5000
Volume 296.7 Å³ per formula unit, formation energy -2036 kJ/mol